# Relaxed crystal structures (computed, machine-learned potential, ±0.7 kcal/mol per atom)

### Li5Cu2Fe5O12
Space group C2 (No. 5), 48 atoms in the conventional cell
Cell: a = 5.283 Å, b = 8.620 Å, c = 9.604 Å, β = 96.43 °
Li ×4 at 0.2363 0.5915 0.2341
Li ×4 at 0.2779 0.4127 0.7648
Li ×2 at 0.0000 0.0815 0.0000
Fe ×2 at 0.0000 0.9157 0.5000
Fe ×4 at 0.7595 0.2462 0.7605
Fe ×2 at 0.0000 0.5811 0.5000
Fe ×2 at 0.0000 0.4178 0.0000
Cu ×2 at 0.0000 0.7517 0.0000
Cu ×2 at 0.0000 0.2491 0.5000
O ×4 at 0.6441 0.4099 0.8821
O ×4 at 0.0830 0.7488 0.3692
O ×4 at 0.1209 0.5870 0.8784
O ×4 at 0.1481 0.4127 0.3897
O ×4 at 0.0912 0.2576 0.8641
O ×4 at 0.6439 0.5852 0.3863
Volume 217.3 Å³ per formula unit, formation energy -970 kcal/mol

### MgCoSb2O7
Space group P2_1/c (No. 14), 88 atoms in the conventional cell
Cell: a = 7.152 Å, b = 14.950 Å, c = 10.748 Å, β = 110.27 °
Mg ×4 at 0.4992 0.5118 0.7487
Mg ×4 at 0.8493 0.9067 0.9441
Co ×4 at 0.1466 0.5912 0.0558
Co ×4 at 0.4990 0.7823 0.2491
Sb ×4 at 0.3115 0.8862 0.9250
Sb ×4 at 0.0012 0.0357 0.7526
Sb ×4 at 0.9994 0.7445 0.7483
Sb ×4 at 0.3135 0.1129 0.4268
O ×4 at 0.1387 0.9865 0.9397
O ×4 at 0.5558 0.9120 0.9024
O ×4 at 0.4162 0.8766 0.1143
O ×4 at 0.0482 0.3255 0.9011
O ×4 at 0.4173 0.3772 0.1158
O ×4 at 0.5563 0.4162 0.9029
O ×4 at 0.7763 0.4679 0.7599
O ×4 at 0.2227 0.4692 0.7369
O ×4 at 0.1328 0.4862 0.9361
O ×4 at 0.9872 0.8589 0.1321
O ×4 at 0.2910 0.7251 0.3040
O ×4 at 0.0429 0.6729 0.3948
O ×4 at 0.7063 0.7238 0.1938
O ×4 at 0.0098 0.8593 0.3634
Volume 134.7 Å³ per formula unit, formation energy -439 kcal/mol

### Li6NiOF6
Space group Immm (No. 71), 28 atoms in the conventional cell
Cell: a = 2.902 Å, b = 3.917 Å, c = 20.175 Å
Li ×4 at 0.5000 0.5000 0.9327
Li ×4 at 0.0000 0.0000 0.8509
Li ×4 at 0.5000 0.5000 0.7870
Ni ×2 at 0.5000 0.5000 0.5000
O ×2 at 0.0000 0.5000 0.0000
F ×4 at 0.5000 0.0000 0.9252
F ×4 at 0.0000 0.5000 0.8536
F ×4 at 0.5000 0.0000 0.7851
Volume 114.7 Å³ per formula unit, formation energy -912 kcal/mol